Crystal structures (computed, from a machine-learned potential, ±6 kJ/mol per atom)

### AcGa3
Space group P6_3/mmc (No. 194), 8 atoms in the conventional cell
Cell: a = 6.811 Å, c = 4.552 Å
Ac ×2 at 0.3333 0.6667 0.7500; neighbours 12 Ga at 3.26–3.42 Å, 8 Ac at 4.54 Å
Ga ×6 at 0.1356 0.2713 0.2500; neighbours 6 Ga at 2.77 Å, 4 Ac at 3.26–3.42 Å
Volume 91.4 Å³ per formula unit, formation energy −235 kJ/mol
Same arrangement of atoms: AcAu3

---

### Ac2InGa
Space group Fm-3m (No. 225), 16 atoms in the conventional cell
Cell: a = 7.947 Å
Ac ×8 at 0.7500 0.2500 0.2500; neighbours 4 Ga at 3.44 Å, 4 In at 3.44 Å, 6 Ac at 3.97 Å
In ×4 at 0.5000 0.5000 0.0000; neighbours 8 Ac at 3.44 Å
Ga ×4 at 0.5000 0.0000 0.0000; neighbours 8 Ac at 3.44 Å
Volume 125.5 Å³ per formula unit, formation energy −186 kJ/mol
Same arrangement of atoms: OsHgPb2, LiCa2Tl, MgLa2Zn, BeRh2Ge

---

### Ac2GaSi
Space group Fm-3m (No. 225), 16 atoms in the conventional cell
Cell: a = 7.695 Å
Ac ×8 at 0.7500 0.7500 0.2500; neighbours 4 Si at 3.33 Å, 4 Ga at 3.33 Å, 6 Ac at 3.85 Å
Ga ×4 at 0.5000 0.5000 0.0000; neighbours 8 Ac at 3.33 Å
Si ×4 at 0.5000 0.5000 0.5000; neighbours 8 Ac at 3.33 Å
Volume 113.9 Å³ per formula unit, formation energy −154 kJ/mol
Same arrangement of atoms: Cs2HgTe, LiPm2Sn, Eu2ZnHg, Lu2PdCu

---

### SrAcGa2
Space group Fm-3m (No. 225), 16 atoms in the conventional cell
Cell: a = 7.745 Å
Sr ×4 at 0.0000 0.0000 0.5000; neighbours 8 Ga at 3.35 Å, 6 Ac at 3.87 Å
Ac ×4 at 0.0000 0.0000 0.0000; neighbours 8 Ga at 3.35 Å, 6 Sr at 3.87 Å
Ga ×8 at 0.7500 0.7500 0.2500; neighbours 4 Ac at 3.35 Å, 4 Sr at 3.35 Å
Volume 116.1 Å³ per formula unit, formation energy −164 kJ/mol
Same arrangement of atoms: MgEuCd2, CaHg2In, Li2InBi, ErAu2Cd

---

### AcGaTe2
Space group Fm-3m (No. 225), 16 atoms in the conventional cell
Cell: a = 7.915 Å
Ac ×4 at 0.5000 0.0000 0.0000; neighbours 8 Te at 3.43 Å, 6 Ga at 3.96 Å
Ga ×4 at 0.0000 0.0000 0.0000; neighbours 6 Ac at 3.96 Å
Te ×8 at 0.2500 0.7500 0.7500; neighbours 4 Ac at 3.43 Å
Volume 123.9 Å³ per formula unit, formation energy −423 kJ/mol

---

### YbAcGa2
Space group Fm-3m (No. 225), 16 atoms in the conventional cell
Cell: a = 7.522 Å
Ac ×4 at 0.5000 0.5000 0.5000; neighbours 8 Ga at 3.26 Å, 6 Yb at 3.76 Å, 12 Ac at 5.32 Å
Yb ×4 at 0.0000 0.5000 0.5000; neighbours 8 Ga at 3.26 Å, 6 Ac at 3.76 Å
Ga ×8 at 0.2500 0.7500 0.7500; neighbours 4 Ac at 3.26 Å, 4 Yb at 3.26 Å
Volume 106.4 Å³ per formula unit, formation energy −187 kJ/mol
Same arrangement of atoms: PmCu2Cd, Li2CeTl, LiNdAu2